# Crystal structures of CsCoPO4 (calculated, machine-learned potential, ±5 kJ/mol)

A) Pna2_1, 116.4 Å³ per formula unit, energy above the lowest 2.3 kJ/mol; a = 9.223 Å, b = 9.325 Å, c = 5.414 Å
   Cs: 12 O at 2.98–3.99 Å
   Co: 4 O at 1.94–1.96 Å
   P: 4 O at 1.52–1.54 Å
   O: 1 P at 1.52–1.54 Å, 1 Co at 1.94–1.96 Å, 3 Cs at 2.98–3.99 Å

B) P2_1, 114.7 Å³ per formula unit, energy above the lowest 0.0 kJ/mol; a = 9.145 Å, b = 5.463 Å, c = 9.186 Å, β = 90.4 °
   Cs: 10 to 13 O at 2.98–3.99 Å
   Co: 4 O at 1.94–1.96 Å
   P: 4 O at 1.52–1.55 Å
   O: 1 P at 1.52–1.55 Å, 1 Co at 1.94–1.96 Å, 2 to 4 Cs at 2.98–3.99 Å

C) P2_1/c, 115.1 Å³ per formula unit, energy above the lowest 0.1 kJ/mol; a = 9.230 Å, b = 5.453 Å, c = 18.290 Å, β = 90.4 °
   Cs: 10 to 13 O at 2.99–3.99 Å
   Co: 4 O at 1.94–1.96 Å
   P: 4 O at 1.52–1.54 Å
   O: 1 P at 1.52–1.54 Å, 1 Co at 1.94–1.96 Å, 2 to 4 Cs at 2.99–3.99 Å

* * *

# Crystal structures of CsMg14Cr (±2 kcal/mol)

A) Amm2, 393.1 Å³ per formula unit, energy above the lowest 0.0 kcal/mol; a = 10.756 Å, b = 6.461 Å, c = 11.315 Å
   Cs: 14 Mg at 3.16–4.30 Å, 2 Cr at 3.28 Å
   Mg: 6 to 12 Mg at 3.01–3.44 Å, 0 to 1 Cr at 2.98–3.33 Å, 0 to 2 Cs at 3.16–4.30 Å
   Cr: 8 Mg at 2.98–3.33 Å, 2 Cs at 3.28 Å
B) P-6m2, 393.9 Å³ per formula unit, energy above the lowest 0.7 kcal/mol; a = 6.514 Å, c = 10.718 Å
   Cs: 18 Mg at 3.26–4.56 Å
   Mg: 10 to 12 Mg at 3.06–3.49 Å, 0 to 3 Cs at 3.26–4.56 Å, 0 to 2 Cr at 3.06–3.26 Å
   Cr: 12 Mg at 3.06–3.26 Å

* * *

# Relaxed crystal structures (±0.05 eV/atom)

Cs2CrF6
Space group I4/mmm (No. 139), 18 atoms in the conventional cell
Cell: a = 6.151 Å, c = 9.155 Å
Cs ×4 at 0.5000 0.0000 0.2500; neighbours 12 F at 3.11–3.18 Å
Cr ×2 at 0.0000 0.0000 0.0000; neighbours 6 F at 1.80–1.86 Å
F ×8 at 0.7073 0.2927 0.5000; neighbours 1 Cr at 1.80 Å, 4 Cs at 3.18 Å
F ×4 at 0.0000 0.0000 0.2028; neighbours 1 Cr at 1.86 Å, 4 Cs at 3.11 Å
Volume 173.2 Å³ per formula unit, formation energy -2.913 eV/atom

---

FeRh2Sn
Space group Fm-3m (No. 225), 16 atoms in the conventional cell
Cell: a = 6.180 Å
Fe ×4 at 0.5000 0.5000 0.0000; neighbours 8 Rh at 2.68 Å, 6 Sn at 3.09 Å
Sn ×4 at 0.5000 0.0000 0.0000; neighbours 8 Rh at 2.68 Å, 6 Fe at 3.09 Å
Rh ×8 at 0.2500 0.2500 0.2500; neighbours 4 Sn at 2.68 Å, 4 Fe at 2.68 Å, 6 Rh at 3.09 Å
Volume 59.0 Å³ per formula unit, formation energy -0.344 eV/atom

---

LiHTeO4
Space group Pm (No. 6), 7 atoms in the conventional cell
Cell: a = 4.591 Å, b = 2.967 Å, c = 4.922 Å, β = 92.73 °
Li ×1 at 0.4587 0.0000 0.4733; neighbours 6 O at 1.99–2.30 Å
Te ×1 at 0.0009 0.5000 0.9916; neighbours 6 O at 1.83–1.96 Å
H ×1 at 0.9246 0.5000 0.5179; neighbours 1 O at 1.00 Å
O ×1 at 0.7683 0.5000 0.6519; neighbours 1 H at 1.00 Å, 1 Te at 1.94 Å, 2 Li at 2.21 Å
O ×1 at 0.7596 0.0000 0.1137; neighbours 2 Te at 1.96 Å, 1 Li at 2.30 Å
O ×1 at 0.2188 0.0000 0.8370; neighbours 2 Te at 1.96 Å, 1 Li at 2.15 Å
O ×1 at 0.2151 0.5000 0.3154; neighbours 1 Te at 1.83 Å, 2 Li at 1.99 Å
Volume 67.0 Å³ per formula unit, formation energy -1.360 eV/atom

---

Mg2Sc3TiS8
Space group R-3m (No. 166), 42 atoms in the conventional cell
Cell: a = 7.479 Å, c = 18.143 Å
Mg ×6 at 0.0000 0.0000 0.8752; neighbours 4 S at 2.41–2.43 Å
Sc ×9 at 0.8333 0.1667 0.6667; neighbours 6 S at 2.56–2.58 Å
Ti ×3 at 0.6667 0.3333 0.8333; neighbours 6 S at 2.51 Å
S ×18 at 0.8216 0.1784 0.9169; neighbours 1 Mg at 2.43 Å, 1 Ti at 2.51 Å, 2 Sc at 2.58 Å
S ×6 at 0.6667 0.3333 0.5911; neighbours 1 Mg at 2.41 Å, 3 Sc at 2.56 Å
Volume 293.0 Å³ per formula unit, formation energy -1.953 eV/atom

---

TlSr2YTi2O7
Space group P4/mmm (No. 123), 13 atoms in the conventional cell
Cell: a = 3.852 Å, c = 12.661 Å
Sr ×2 at 0.0000 0.0000 0.8136; neighbours 9 O at 2.36–3.17 Å
Y ×1 at 0.0000 0.0000 0.5000; neighbours 8 O at 2.42 Å
Ti ×2 at 0.5000 0.5000 0.6390; neighbours 5 O at 1.87–1.95 Å
Tl ×1 at 0.5000 0.5000 0.0000; neighbours 6 O at 2.70–2.72 Å
O ×4 at 0.0000 0.5000 0.6152; neighbours 2 Ti at 1.95 Å, 2 Y at 2.42 Å, 2 Sr at 3.17 Å
O ×2 at 0.5000 0.5000 0.7871; neighbours 1 Ti at 1.87 Å, 1 Tl at 2.70 Å, 4 Sr at 2.74 Å
O ×1 at 0.0000 0.0000 0.0000; neighbours 2 Sr at 2.36 Å, 4 Tl at 2.72 Å
Volume 187.9 Å³ per formula unit, formation energy -2.899 eV/atom

---

OsNiAl2
Space group Fm-3m (No. 225), 16 atoms in the conventional cell
Cell: a = 5.883 Å
Al ×8 at 0.2500 0.7500 0.2500; neighbours 4 Os at 2.55 Å, 4 Ni at 2.55 Å, 6 Al at 2.94 Å
Ni ×4 at 0.0000 0.5000 0.0000; neighbours 8 Al at 2.55 Å, 6 Os at 2.94 Å
Os ×4 at 0.0000 0.0000 0.0000; neighbours 8 Al at 2.55 Å, 6 Ni at 2.94 Å
Volume 50.9 Å³ per formula unit, formation energy -0.519 eV/atom

---

CoH16PNO10
Space group Pmn2_1 (No. 31), 58 atoms in the conventional cell
Cell: a = 6.918 Å, b = 6.090 Å, c = 11.175 Å
Co ×2 at 0.0000 0.1365 0.8869; neighbours 6 O at 2.06–2.14 Å
P ×2 at 0.0000 0.4928 0.5145; neighbours 4 O at 1.54 Å
H ×2 at 0.0000 0.6870 0.8498; neighbours 1 O at 0.97 Å
H ×2 at 0.0000 0.7824 0.7183; neighbours 1 O at 0.99 Å
H ×2 at 0.0000 0.2679 0.2954; neighbours 1 N at 1.04 Å
H ×2 at 0.0000 0.1428 0.1578; neighbours 1 N at 1.02 Å
H ×4 at 0.1162 0.5155 0.0046; neighbours 1 O at 0.99 Å
H ×4 at 0.1197 0.0270 0.2684; neighbours 1 N at 1.03 Å
H ×4 at 0.2032 0.2962 0.6951; neighbours 1 O at 0.99 Å
H ×4 at 0.1822 0.8719 0.5303; neighbours 1 O at 0.99 Å
H ×4 at 0.2472 0.8820 0.0188; neighbours 1 O at 0.99 Å
H ×4 at 0.1790 0.6607 0.3151; neighbours 1 O at 0.99 Å
N ×2 at 0.0000 0.1200 0.2483; neighbours 4 H at 1.02–1.04 Å
O ×2 at 0.0000 0.8226 0.8038; neighbours 2 H at 0.97 Å, 1 Co at 2.13 Å
O ×2 at 0.0000 0.4599 0.9623; neighbours 2 H at 0.99 Å, 1 Co at 2.14 Å
O ×2 at 0.0000 0.7247 0.5697; neighbours 1 P at 1.54 Å
O ×2 at 0.0000 0.5106 0.3770; neighbours 1 P at 1.54 Å
O ×4 at 0.1828 0.3709 0.5561; neighbours 1 P at 1.54 Å
O ×4 at 0.2044 0.0355 0.0097; neighbours 2 H at 0.99 Å, 1 Co at 2.06 Å
O ×4 at 0.2274 0.2381 0.7768; neighbours 2 H at 0.99 Å, 1 Co at 2.09 Å
Volume 235.4 Å³ per formula unit, formation energy -1.232 eV/atom

---

ThSe2O6
Space group Pna2_1 (No. 33), 36 atoms in the conventional cell
Cell: a = 7.186 Å, b = 11.014 Å, c = 6.585 Å
Th ×4 at 0.6427 0.8544 0.0494; neighbours 9 O at 2.31–3.04 Å
Se ×4 at 0.5497 0.1854 0.0644; neighbours 3 O at 1.69–1.71 Å
Se ×4 at 0.6420 0.5416 0.1102; neighbours 3 O at 1.67–1.72 Å
O ×4 at 0.8069 0.6538 0.0786; neighbours 1 Se at 1.72 Å, 2 Th at 2.42–2.51 Å
O ×4 at 0.5619 0.0471 0.1812; neighbours 1 Se at 1.71 Å, 2 Th at 2.37–3.04 Å
O ×4 at 0.4671 0.6420 0.1560; neighbours 1 Se at 1.70 Å, 2 Th at 2.43–2.75 Å
O ×4 at 0.6929 0.4941 0.3453; neighbours 1 Se at 1.67 Å, 1 Th at 2.36 Å
O ×4 at 0.4322 0.2577 0.2533; neighbours 1 Se at 1.70 Å, 1 Th at 2.37 Å
O ×4 at 0.3759 0.1583 0.8983; neighbours 1 Se at 1.69 Å, 1 Th at 2.31 Å
Volume 130.3 Å³ per formula unit, formation energy -2.061 eV/atom

* * *

# Cs3Cr2Z9 in P6_3/mmc (No. 194): Z = Cl, Br and I (±0.7 kcal/mol per atom)

compound   a (Å)  c (Å)   volume per formula unit (Å³)  formation energy (kcal/mol)
Cs3Cr2Cl9  7.121  17.698  388.6                         -615
Cs3Cr2Br9  7.431  18.548  443.5                         -494
Cs3Cr2I9   7.951  19.928  545.6                         -368

* * *

# Crystal structures of Cs2LiCrC6N6 (±10 kJ/mol)

A) P2_1/c, 299.7 Å³ per formula unit, relative energy 0.0 kJ/mol; a = 7.375 Å, b = 7.651 Å, c = 12.884 Å, β = 124.5 °
   Cs: 9 N at 3.28–4.10 Å
   Li: 6 N at 2.18–2.23 Å
   Cr: 6 C at 2.06 Å
   C: 1 N at 1.17 Å, 1 Cr at 2.06 Å
   N: 1 C at 1.17 Å, 1 Li at 2.18–2.23 Å, 3 Cs at 3.28–4.10 Å

B) P4/mnc, 299.4 Å³ per formula unit, relative energy 2.6 kJ/mol; a = 7.452 Å, c = 10.786 Å
   Cs: 8 N at 3.39–3.76 Å
   Li: 6 N at 2.17–2.21 Å
   Cr: 6 C at 2.05 Å
   C: 1 N at 1.17 Å, 1 Cr at 2.05 Å
   N: 1 C at 1.17 Å, 1 Li at 2.17–2.21 Å, 2 to 4 Cs at 3.39–3.76 Å

C) Fm-3m, 308.2 Å³ per formula unit, relative energy 11.6 kJ/mol; a = 10.722 Å
   Cs: 12 N at 3.83 Å
   Li: 6 N at 2.15 Å
   Cr: 6 C at 2.05 Å
   C: 1 N at 1.16 Å, 1 Cr at 2.05 Å
   N: 1 C at 1.16 Å, 1 Li at 2.15 Å, 4 Cs at 3.83 Å

* * *

# Relaxed crystal structures (±0.04 eV per atom)

### CsCr3O8
Space group Pnma (No. 62), 48 atoms in the conventional cell
Cell: a = 15.779 Å, b = 5.506 Å, c = 8.231 Å
Cs ×4 at 0.2872 0.7500 0.5084; neighbours 14 O at 2.91–3.54 Å
Cr ×4 at 0.4509 0.2500 0.2386; neighbours 6 O at 1.94–1.96 Å
Cr ×4 at 0.3888 0.7500 0.0420; neighbours 4 O at 1.60–1.69 Å
Cr ×4 at 0.9196 0.2500 0.8627; neighbours 4 O at 1.60–1.68 Å
O ×4 at 0.6813 0.2500 0.0985; neighbours 1 Cr at 1.60 Å, 3 Cs at 3.27–3.34 Å
O ×8 at 0.0254 0.5012 0.1761; neighbours 2 Cr at 1.65–1.95 Å, 1 Cs at 3.54 Å
O ×8 at 0.8739 0.4995 0.3437; neighbours 2 Cr at 1.69–1.96 Å, 2 Cs at 3.14–3.49 Å
O ×4 at 0.8883 0.2500 0.0582; neighbours 2 Cr at 1.68–1.94 Å, 2 Cs at 3.23 Å
O ×4 at 0.3338 0.2500 0.7412; neighbours 1 Cr at 1.60 Å, 3 Cs at 2.91–3.43 Å
O ×4 at 0.9854 0.7500 0.5337; neighbours 2 Cr at 1.65–1.96 Å
Volume 178.8 Å³ per formula unit, formation energy -23.26 eV per formula unit

### CsCrP2O7
Space group P2_1/c (No. 14), 44 atoms in the conventional cell
Cell: a = 7.623 Å, b = 9.841 Å, c = 8.296 Å, β = 105.02 °
Cs ×4 at 0.8050 0.2028 0.4585; neighbours 15 O at 2.92–3.96 Å
Cr ×4 at 0.2401 0.3986 0.7596; neighbours 6 O at 1.95–2.01 Å
P ×4 at 0.8695 0.5938 0.6664; neighbours 4 O at 1.49–1.61 Å
P ×4 at 0.4252 0.1274 0.6832; neighbours 4 O at 1.50–1.61 Å
O ×4 at 0.3854 0.9318 0.2708; neighbours 1 P at 1.51 Å, 1 Cr at 1.99 Å, 2 Cs at 3.06–3.26 Å
O ×4 at 0.3184 0.0462 0.7980; neighbours 2 P at 1.61 Å, 1 Cs at 3.22 Å
O ×4 at 0.5644 0.7241 0.2635; neighbours 1 P at 1.52 Å, 1 Cr at 1.97 Å, 1 Cs at 2.95 Å
O ×4 at 0.3181 0.1028 0.5063; neighbours 1 P at 1.50 Å, 1 Cr at 1.98 Å, 3 Cs at 3.19–3.96 Å
O ×4 at 0.8454 0.5841 0.4825; neighbours 1 P at 1.49 Å, 1 Cr at 1.95 Å, 2 Cs at 3.33–3.77 Å
O ×4 at 0.9850 0.0008 0.7317; neighbours 1 P at 1.52 Å, 1 Cr at 2.01 Å, 4 Cs at 3.06–3.95 Å
O ×4 at 0.9065 0.7372 0.7355; neighbours 1 P at 1.52 Å, 1 Cr at 1.95 Å, 2 Cs at 2.92–3.10 Å
Volume 150.3 Å³ per formula unit, formation energy -28.32 eV per formula unit

### CsCrS2O8
Space group P-3c1 (No. 165), 24 atoms in the conventional cell
Cell: a = 4.803 Å, c = 17.458 Å
Cs ×2 at 0.0000 0.0000 0.2500; neighbours 12 O at 3.05–3.57 Å
Cr ×2 at 0.0000 0.0000 0.0000; neighbours 6 O at 1.96 Å
S ×4 at 0.6667 0.3333 0.0947; neighbours 4 O at 1.45–1.48 Å
O ×4 at 0.6667 0.3333 0.1775; neighbours 1 S at 1.45 Å, 3 Cs at 3.05 Å
O ×12 at 0.9342 0.2919 0.0665; neighbours 1 S at 1.48 Å, 1 Cr at 1.96 Å, 1 Cs at 3.57 Å
Volume 174.4 Å³ per formula unit, formation energy -23.28 eV per formula unit

### CsCrUO6
Space group P2_1/c (No. 14), 36 atoms in the conventional cell
Cell: a = 7.247 Å, b = 8.354 Å, c = 10.457 Å, β = 106.51 °
Cs ×4 at 0.4559 0.2638 0.1349; neighbours 11 O at 2.97–3.55 Å
U ×4 at 0.0135 0.4804 0.3218; neighbours 7 O at 1.81–2.35 Å
Cr ×4 at 0.8928 0.3555 0.9435; neighbours 5 O at 1.58–1.89 Å
O ×4 at 0.7294 0.9424 0.1194; neighbours 1 U at 1.82 Å, 3 Cs at 3.13–3.55 Å
O ×4 at 0.0415 0.4392 0.1058; neighbours 2 Cr at 1.87–1.89 Å, 1 U at 2.35 Å, 1 Cs at 3.28 Å
O ×4 at 0.9252 0.2896 0.7858; neighbours 1 Cr at 1.82 Å, 2 U at 2.33 Å, 1 Cs at 3.35 Å
O ×4 at 0.0249 0.8429 0.9931; neighbours 1 Cr at 1.82 Å, 2 U at 2.30–2.33 Å, 1 Cs at 3.47 Å
O ×4 at 0.2421 0.4798 0.7440; neighbours 1 U at 1.81 Å, 2 Cs at 2.97–3.07 Å
O ×4 at 0.3300 0.6342 0.0694; neighbours 1 Cr at 1.58 Å, 3 Cs at 3.10–3.24 Å
Volume 151.8 Å³ per formula unit, formation energy -24.03 eV per formula unit

### CsCrP2S7
Space group C2 (No. 5), 22 atoms in the conventional cell
Cell: a = 8.557 Å, b = 9.502 Å, c = 6.661 Å, β = 97.33 °
Cs ×2 at 0.5000 0.6081 0.0000; neighbours 12 S at 3.50–4.15 Å
Cr ×2 at 0.5000 0.0108 0.5000; neighbours 6 S at 2.41–2.43 Å
P ×4 at 0.1990 0.8601 0.5762; neighbours 4 S at 2.01–2.13 Å
S ×4 at 0.3401 0.9829 0.7702; neighbours 1 P at 2.02 Å, 1 Cr at 2.41 Å, 2 Cs at 3.66–4.05 Å
S ×4 at 0.3159 0.8389 0.3339; neighbours 1 P at 2.01 Å, 1 Cr at 2.43 Å, 2 Cs at 3.62–4.15 Å
S ×4 at 0.6364 0.1871 0.7196; neighbours 1 P at 2.01 Å, 1 Cr at 2.42 Å, 1 Cs at 3.50 Å
S ×2 at 0.5000 0.4936 0.5000; neighbours 2 P at 2.13 Å, 2 Cs at 3.50 Å
Volume 268.6 Å³ per formula unit, formation energy -7.95 eV per formula unit

### CsCr2S4
Space group P-1 (No. 2), 7 atoms in the conventional cell
Cell: a = 3.540 Å, b = 5.719 Å, c = 8.442 Å, α = 78.24 °, β = 78.31 °, γ = 88.01 °
Cs ×1 at 0.5000 0.5000 0.0000; neighbours 8 S at 3.35–4.14 Å
Cr ×2 at 0.7272 0.7703 0.4929; neighbours 6 S at 2.35–2.42 Å
S ×2 at 0.3103 0.9650 0.3241; neighbours 3 Cr at 2.35–2.42 Å, 2 Cs at 3.64–4.14 Å
S ×2 at 0.8319 0.4510 0.3498; neighbours 3 Cr at 2.37–2.41 Å, 2 Cs at 3.35 Å
Volume 163.9 Å³ per formula unit, formation energy -6.79 eV per formula unit

### CsCr5S8
Space group C2/m (No. 12), 28 atoms in the conventional cell
Cell: a = 17.871 Å, b = 3.476 Å, c = 8.710 Å, β = 104.54 °
Cs ×2 at 0.0000 0.5000 0.0000; neighbours 10 S at 3.42–3.60 Å
Cr ×2 at 0.5000 0.5000 0.5000; neighbours 6 S at 2.39 Å
Cr ×4 at 0.3403 0.0000 0.5179; neighbours 6 S at 2.34–2.51 Å
Cr ×4 at 0.2952 0.0000 0.1651; neighbours 6 S at 2.35–2.50 Å
S ×4 at 0.0755 0.5000 0.6536; neighbours 4 Cr at 2.37–2.45 Å, 1 Cs at 3.60 Å
S ×4 at 0.0885 0.0000 0.3340; neighbours 3 Cr at 2.34–2.40 Å, 2 Cs at 3.42 Å
S ×4 at 0.1715 0.0000 0.9887; neighbours 3 Cr at 2.35 Å, 2 Cs at 3.55 Å
S ×4 at 0.2391 0.0000 0.6579; neighbours 5 Cr at 2.42–2.51 Å
Volume 261.9 Å³ per formula unit, formation energy -14.65 eV per formula unit

### CsCr5S8
Space group C2/m (No. 12), 28 atoms in the conventional cell
Cell: a = 18.169 Å, b = 3.456 Å, c = 8.718 Å, β = 101.65 °
Cs ×2 at 0.5000 0.5000 0.0000; neighbours 8 S at 3.18–3.87 Å
Cr ×2 at 0.5000 0.5000 0.5000; neighbours 6 S at 2.38–2.44 Å
Cr ×4 at 0.1615 0.5000 0.4927; neighbours 6 S at 2.32–2.49 Å
Cr ×4 at 0.2037 0.5000 0.8364; neighbours 6 S at 2.35–2.56 Å
S ×4 at 0.4277 0.0000 0.3383; neighbours 4 Cr at 2.40–2.56 Å, 2 Cs at 3.87 Å
S ×4 at 0.4046 0.5000 0.6512; neighbours 3 Cr at 2.32–2.38 Å, 1 Cs at 3.18 Å
S ×4 at 0.3231 0.5000 0.0011; neighbours 3 Cr at 2.35 Å, 1 Cs at 3.22 Å
S ×4 at 0.2616 0.5000 0.3420; neighbours 5 Cr at 2.45–2.49 Å
Volume 268.1 Å³ per formula unit, formation energy -13.92 eV per formula unit